## Relaxed crystal structures (computed, ±0.05 eV/atom)

Be2TiIr
Space group Fm-3m (No. 225), 16 atoms in the conventional cell
Cell: a = 5.650 Å
Ti ×4 at 0.0000 0.0000 0.0000; neighbours 8 Be at 2.45 Å, 6 Ir at 2.83 Å, 12 Ti at 4.00 Å
Be ×8 at 0.7500 0.2500 0.2500; neighbours 4 Ti at 2.45 Å, 4 Ir at 2.45 Å
Ir ×4 at 0.5000 0.0000 0.0000; neighbours 8 Be at 2.45 Å, 6 Ti at 2.83 Å
Volume 45.1 Å³ per formula unit, formation energy -0.537 eV/atom
Same arrangement of atoms: CeAu2Cd, PmZn2Hg

---

Co3Ni2Te3O16
Space group Cm (No. 8), 48 atoms in the conventional cell
Cell: a = 10.208 Å, b = 5.870 Å, c = 8.908 Å, β = 90.65 °
Co ×2 at 0.3319 0.5000 0.2058; neighbours 6 O at 2.00–2.10 Å
Co ×4 at 0.4146 0.2484 0.7111; neighbours 6 O at 1.86–1.96 Å
Ni ×2 at 0.1735 0.5000 0.5009; neighbours 6 O at 1.98–2.16 Å
Ni ×2 at 0.3474 0.0000 0.9799; neighbours 6 O at 1.95–2.18 Å
Te ×4 at 0.0825 0.7485 0.2145; neighbours 6 O at 1.86–1.98 Å
Te ×2 at 0.1643 0.0000 0.7120; neighbours 6 O at 1.91–1.98 Å
O ×4 at 0.0789 0.7585 0.6045; neighbours 1 Te at 1.91 Å, 1 Co at 1.94 Å, 1 Ni at 2.03 Å
O ×2 at 0.0133 0.5000 0.3401; neighbours 2 Te at 1.97 Å, 1 Ni at 2.16 Å
O ×2 at 0.1520 0.5000 0.0898; neighbours 2 Te at 1.97 Å, 1 Co at 2.10 Å
O ×2 at 0.0082 0.0000 0.3288; neighbours 2 Te at 1.95 Å, 1 Co at 2.10 Å
O ×2 at 0.4986 0.5000 0.8207; neighbours 1 Te at 1.96 Å, 2 Co at 1.96 Å
O ×4 at 0.2322 0.7303 0.3354; neighbours 1 Te at 1.86 Å, 1 Co at 2.05 Å, 1 Ni at 2.09 Å
O ×2 at 0.1619 0.0000 0.0993; neighbours 2 Te at 1.98 Å, 1 Ni at 2.18 Å
O ×2 at 0.3415 0.5000 0.6139; neighbours 2 Co at 1.86 Å, 1 Ni at 1.98 Å
O ×4 at 0.2631 0.2214 0.8349; neighbours 1 Co at 1.92 Å, 1 Te at 1.97 Å, 1 Ni at 2.02 Å
O ×2 at 0.3315 0.0000 0.6010; neighbours 2 Co at 1.95 Å, 1 Te at 1.98 Å
O ×4 at 0.4281 0.2518 0.1010; neighbours 1 Te at 1.86 Å, 1 Co at 2.00 Å, 1 Ni at 2.00 Å
O ×2 at 0.4775 0.0000 0.8206; neighbours 2 Co at 1.86 Å, 1 Ni at 1.95 Å
Volume 266.9 Å³ per formula unit, formation energy -1.027 eV/atom